Lowest-energy products of mixtures of solids, 0 K (computed, machine-learned potential)

Cs2Te + Sr → 2 Cs + SrTe   -0.37 ± 0.15 eV
BeTe + Li2Te: no products of lower energy found
3 PtS + 4 Zn → Pt3Zn + 3 ZnS   -5.22 ± 0.3 eV
Hg2Br2 + Pd → HgBr2 + PdHg   -0.45 ± 0.1 eV
PbCl4 + Hf → Pb + HfCl4   -6.81 ± 0.12 eV
EuCl2 + Sm: no products of lower energy found
LaBr3 + Rh: no products of lower energy found
H2S + Tb2S3: no products of lower energy found
Zn3N2 + LuN: no products of lower energy found
AcCl3 + TaCl5: no products of lower energy found

CdI2 + SnI4: no products of lower energy found
2 FeCl2 + Th -> 2 Fe + ThCl4   −122 ± 3 kcal/mol
Tb2S3 + Bi: no products of lower energy found
PdO + 2 K -> Pd + K2O   −57 ± 1.8 kcal/mol
FeSe + Mn -> Fe + MnSe   −31 ± 3 kcal/mol
3 Cs2O + 2 Au -> Cs3AuO + Cs3AuO2   −11 ± 5 kcal/mol
As2Se3 + 2 Tm -> 2 As + Tm2Se3   −230 ± 6 kcal/mol
CCl3 + Ac -> C + AcCl3   −239 ± 2 kcal/mol

Al2Se3 + Fe: no products of lower energy found
RuF4 + InF3: no products of lower energy found
HgS + SnS: no products of lower energy found
CdO + Co: no products of lower energy found

CeS2 + Pu = CeS + PuS   -260 ± 30 kJ/mol
Ho2Se3 + In: no products of lower energy found

CoF3 + SmF3: no products of lower energy found
WSe2 + TiSe2: no products of lower energy found
OsCl4 + CCl4: no products of lower energy found
ThO2 + Pu: no products of lower energy found
NdCl3 + ZnCl2: no products of lower energy found
TlBr3 + NbBr5: no products of lower energy found
3 PmI3 + 2 Ho -> 2 HoI3 + 3 PmI   -0.02 ± 0.3 eV
2 PI3 + PdI2 -> 4 I2 + PdP2   -0.15 ± 0.2 eV

TbI3 + Ni: no products of lower energy found
DyI3 + LaI3: no products of lower energy found
ReO2 + Pt: no products of lower energy found
2 AuCl3 + 3 Cd → 2 Au + 3 CdCl2   −942 ± 20 kJ/mol
3 RuO2 + 4 Ce → 3 Ru + 2 Ce2O3   −2689 ± 20 kJ/mol
CaSe + Pd: no products of lower energy found